## Relaxed crystal structure (computed, ±5 kJ/mol per atom)

Li18Fe5N12
Space group P2/c (No. 13), 70 atoms in the conventional cell
Cell: a = 6.741 Å, b = 9.507 Å, c = 10.583 Å, β = 108.14 °
Li ×4 at 0.3386 0.0083 0.9162
Li ×4 at 0.8350 0.5103 0.9119
Li ×4 at 0.8351 0.7489 0.9135
Li ×4 at 0.8314 0.9877 0.9194
Li ×2 at 0.5000 0.0068 0.7500
Li ×4 at 0.2759 0.2467 0.8902
Li ×4 at 0.3317 0.4883 0.9202
Li ×2 at 0.0000 0.4733 0.7500
Li ×2 at 0.0000 0.7470 0.7500
Li ×2 at 0.0000 0.0244 0.7500
Li ×2 at 0.5000 0.2477 0.7500
Li ×2 at 0.5000 0.4887 0.7500
Fe ×4 at 0.8408 0.2488 0.9093
Fe ×4 at 0.3428 0.7484 0.9255
Fe ×2 at 0.5000 0.7484 0.7500
N ×4 at 0.5730 0.8642 0.9125
N ×4 at 0.2436 0.1302 0.7295
N ×4 at 0.0550 0.3658 0.9203
N ×4 at 0.7308 0.6329 0.7363
N ×4 at 0.1045 0.8635 0.9297
N ×4 at 0.6009 0.3664 0.9191
Volume 322.3 Å³ per formula unit, formation energy -1388 kJ/mol